# Relaxed crystal structures (calculated, ±1.2 kcal/mol per atom)

NdPd2Pb
Space group Fm-3m (No. 225), 16 atoms in the conventional cell
Cell: a = 6.855 Å
Nd ×4 at 0.5000 0.5000 0.0000; neighbours 8 Pd at 2.97 Å, 6 Pb at 3.43 Å, 12 Nd at 4.85 Å
Pd ×8 at 0.2500 0.7500 0.2500; neighbours 4 Pb at 2.97 Å, 4 Nd at 2.97 Å, 6 Pd at 3.43 Å
Pb ×4 at 0.0000 0.0000 0.5000; neighbours 8 Pd at 2.97 Å, 6 Nd at 3.43 Å
Volume 80.5 Å³ per formula unit, formation energy −72 kcal/mol
Same arrangement of atoms: ThRh2Cd, LuNpRu2

---

Nd4Rh6Pb19
Space group P1 (No. 1), 29 atoms in the conventional cell
Cell: a = 8.593 Å, b = 9.541 Å, c = 10.503 Å, α = 109.03 °, β = 106.74 °, γ = 102.47 °
Nd ×1 at 0.0193 0.2977 0.9836; neighbours 10 Pb at 3.19–4.28 Å, 2 Rh at 3.29–3.86 Å, 2 Nd at 4.07–4.24 Å
Nd ×1 at 0.0334 0.1902 0.3474; neighbours 2 Rh at 2.75–3.30 Å, 10 Pb at 3.31–3.86 Å, 2 Nd at 4.24–4.41 Å
Nd ×1 at 0.6314 0.6698 0.6377; neighbours 3 Rh at 2.93–2.99 Å, 11 Pb at 3.20–4.02 Å, 1 Nd at 4.61 Å
Nd ×1 at 0.1803 0.9299 0.9964; neighbours 9 Pb at 3.17–3.60 Å, 3 Nd at 4.07–4.61 Å
Rh ×1 at 0.8201 0.0782 0.4702; neighbours 6 Pb at 2.67–3.07 Å, 1 Nd at 2.75 Å
Rh ×1 at 0.3837 0.8222 0.5290; neighbours 6 Pb at 2.64–3.21 Å, 1 Nd at 2.99 Å, 1 Rh at 3.13 Å
Rh ×1 at 0.7160 0.5284 0.3779; neighbours 6 Pb at 2.68–3.04 Å, 1 Rh at 2.81 Å, 1 Nd at 2.99 Å
Rh ×1 at 0.2775 0.5409 0.6142; neighbours 6 Pb at 2.73–2.93 Å, 2 Nd at 2.93–3.30 Å, 1 Rh at 3.13 Å
Rh ×1 at 0.5068 0.5172 0.1115; neighbours 7 Pb at 2.66–3.16 Å, 2 Rh at 2.81–3.00 Å, 1 Nd at 3.86 Å
Rh ×1 at 0.6441 0.3522 0.8960; neighbours 7 Pb at 2.70–3.25 Å, 1 Rh at 3.00 Å, 1 Nd at 3.29 Å
Pb ×1 at 0.3325 0.2112 0.8900; neighbours 2 Rh at 2.70–2.80 Å, 6 Pb at 3.27–3.45 Å, 2 Nd at 3.29–3.38 Å
Pb ×1 at 0.5114 0.6066 0.8973; neighbours 3 Rh at 2.66–2.89 Å, 7 Pb at 3.17–3.52 Å, 1 Nd at 3.36 Å
Pb ×1 at 0.6708 0.0823 0.7034; neighbours 3 Rh at 2.72–3.07 Å, 2 Nd at 3.19–3.69 Å, 5 Pb at 3.27–3.62 Å
Pb ×1 at 0.2740 0.9524 0.3392; neighbours 1 Rh at 2.73 Å, 6 Pb at 3.19–3.61 Å, 2 Nd at 3.38 Å
Pb ×1 at 0.1651 0.5381 0.3385; neighbours 2 Rh at 2.64–2.76 Å, 5 Pb at 3.24–3.50 Å, 3 Nd at 3.31–3.94 Å
Pb ×1 at 0.0143 0.6575 0.6185; neighbours 2 Rh at 2.71–2.73 Å, 6 Pb at 3.12–3.50 Å, 2 Nd at 3.38–3.60 Å
Pb ×1 at 0.8143 0.9488 0.9884; neighbours 4 Nd at 3.17–3.44 Å, 5 Pb at 3.23–3.62 Å
Pb ×1 at 0.8832 0.5573 0.8616; neighbours 1 Rh at 2.71 Å, 6 Pb at 3.13–3.43 Å, 3 Nd at 3.33–3.45 Å
Pb ×1 at 0.0775 0.9581 0.5551; neighbours 2 Rh at 2.76–3.21 Å, 6 Pb at 3.12–3.55 Å, 1 Nd at 3.58 Å
Pb ×1 at 0.3824 0.3176 0.2349; neighbours 2 Rh at 2.75–2.82 Å, 4 Pb at 3.24–3.49 Å, 4 Nd at 3.38–4.02 Å
Pb ×1 at 0.8574 0.6706 0.1969; neighbours 3 Rh at 2.78–3.25 Å, 7 Pb at 3.21–3.52 Å, 1 Nd at 4.28 Å
Pb ×1 at 0.5868 0.9989 0.1909; neighbours 1 Rh at 2.78 Å, 7 Pb at 3.20–3.57 Å, 2 Nd at 3.29–3.48 Å
Pb ×1 at 0.4126 0.8788 0.8046; neighbours 2 Rh at 2.69–2.93 Å, 6 Pb at 3.21–3.57 Å, 2 Nd at 3.22–3.44 Å
Pb ×1 at 0.0803 0.3486 0.7032; neighbours 2 Rh at 2.79–2.81 Å, 7 Pb at 3.24–3.53 Å, 2 Nd at 3.30–3.41 Å
Pb ×1 at 0.7017 0.3183 0.4968; neighbours 2 Rh at 2.67–2.68 Å, 7 Pb at 3.08–3.62 Å, 2 Nd at 3.46–3.86 Å
Pb ×1 at 0.2629 0.6526 0.0817; neighbours 1 Rh at 2.69 Å, 6 Pb at 3.13–3.47 Å, 2 Nd at 3.21 Å
Pb ×1 at 0.7405 0.3064 0.1435; neighbours 3 Rh at 2.70–3.16 Å, 6 Pb at 3.20–3.55 Å, 2 Nd at 3.30–3.43 Å
Pb ×1 at 0.6061 0.7756 0.3755; neighbours 4 Rh at 2.73–2.85 Å, 1 Nd at 3.20 Å, 5 Pb at 3.24–3.61 Å
Pb ×1 at 0.4135 0.2937 0.6162; neighbours 2 Rh at 2.82–2.85 Å, 7 Pb at 3.08–3.55 Å, 2 Nd at 3.33–3.57 Å
Volume 732.5 Å³ per formula unit, formation energy −177 kcal/mol

---

Nd4Rh6Pb19
Space group I4_1/acd (No. 142), 232 atoms in the conventional cell, origin choice 2
Cell: a = 14.194 Å, c = 28.293 Å
Nd ×32 at 0.3629 0.1183 0.5569; neighbours 3 Rh at 3.08–3.13 Å, 10 Pb at 3.23–3.42 Å, 1 Nd at 4.55 Å
Rh ×16 at 0.5000 0.2500 0.7457; neighbours 6 Pb at 2.73–2.80 Å, 2 Nd at 3.08 Å
Rh ×32 at 0.4982 0.0092 0.6248; neighbours 6 Pb at 2.73–2.80 Å, 2 Nd at 3.08–3.13 Å
Pb ×16 at 0.2935 0.0000 0.7500; neighbours 2 Nd at 3.23 Å, 4 Pb at 3.24–3.65 Å
Pb ×16 at 0.1711 0.9211 0.8750; neighbours 2 Rh at 2.75 Å, 6 Pb at 3.08–3.50 Å, 2 Nd at 3.38 Å
Pb ×16 at 0.3246 0.0746 0.8750; neighbours 2 Rh at 2.74 Å, 6 Pb at 3.08–3.52 Å, 2 Nd at 3.39 Å
Pb ×32 at 0.4935 0.9219 0.7109; neighbours 2 Rh at 2.73 Å, 7 Pb at 3.13–3.54 Å, 2 Nd at 3.38 Å
Pb ×32 at 0.1738 0.2501 0.7115; neighbours 2 Rh at 2.73–2.75 Å, 6 Pb at 3.07–3.54 Å, 2 Nd at 3.38–3.42 Å
Pb ×32 at 0.4104 0.1624 0.6692; neighbours 3 Rh at 2.79–2.80 Å, 3 Nd at 3.29–3.31 Å, 4 Pb at 3.55–3.65 Å
Pb ×8 at 0.5000 0.2500 0.8750; neighbours 12 Pb at 3.43–3.52 Å
Volume 712.5 Å³ per formula unit, formation energy −263 kcal/mol

---

PbNd2S4
Space group I-42d (No. 122), 28 atoms in the conventional cell
Cell: a = 8.577 Å, c = 8.544 Å
Nd ×8 at 0.1338 0.2500 0.6250; neighbours 8 S at 2.82–3.07 Å
Pb ×4 at 0.5000 0.0000 0.7500; neighbours 8 S at 2.93–3.10 Å
S ×16 at 0.4244 0.1722 0.4406; neighbours 4 Nd at 2.82–3.07 Å, 2 Pb at 2.93–3.10 Å
Volume 157.1 Å³ per formula unit, formation energy −299 kcal/mol
Same arrangement of atoms: MgGd2Se4, Pr2USe4, Nd2EuS4, BaCe2S4

---

Pb3Nd2Sn3S12
Space group Pmc2_1 (No. 26), 40 atoms in the conventional cell
Cell: a = 3.911 Å, b = 20.306 Å, c = 11.514 Å
Nd ×2 at 0.5000 0.5868 0.6480; neighbours 9 S at 2.85–3.62 Å
Nd ×2 at 0.5000 0.1062 0.8268; neighbours 7 S at 2.83–2.87 Å
Sn ×2 at 0.0000 0.2508 0.0037; neighbours 6 S at 2.51–2.63 Å
Sn ×2 at 0.0000 0.0908 0.5184; neighbours 6 S at 2.51–2.59 Å
Sn ×2 at 0.0000 0.5737 0.9932; neighbours 5 S at 2.43–2.53 Å
Pb ×2 at 0.5000 0.2614 0.4065; neighbours 8 S at 2.95–3.21 Å
Pb ×2 at 0.5000 0.0870 0.2069; neighbours 7 S at 2.88–3.18 Å
Pb ×2 at 0.5000 0.3762 0.7703; neighbours 8 S at 2.83–3.28 Å
S ×2 at 0.0000 0.1264 0.0007; neighbours 1 Sn at 2.53 Å, 2 Nd at 2.83 Å, 2 Pb at 3.18 Å
S ×2 at 0.0000 0.3733 0.9764; neighbours 1 Sn at 2.51 Å, 2 Nd at 2.89 Å, 2 Pb at 3.08 Å
S ×2 at 0.0000 0.4867 0.6833; neighbours 1 Sn at 2.51 Å, 2 Nd at 2.85 Å, 2 Pb at 3.14 Å
S ×2 at 0.5000 0.7393 0.6465; neighbours 2 Sn at 2.56 Å, 1 Pb at 2.99 Å, 1 Nd at 3.10 Å
S ×2 at 0.5000 0.2448 0.8517; neighbours 2 Sn at 2.63 Å, 1 Pb at 2.83 Å, 1 Nd at 2.83 Å
S ×2 at 0.5000 0.1612 0.5988; neighbours 2 Sn at 2.59 Å, 1 Nd at 2.85 Å, 1 Pb at 3.01 Å
S ×2 at 0.5000 0.0214 0.4352; neighbours 2 Sn at 2.59 Å, 1 Nd at 2.87 Å, 1 Pb at 2.95 Å
S ×2 at 0.5000 0.5097 0.9311; neighbours 2 Sn at 2.45 Å, 2 Nd at 3.17–3.62 Å, 1 Pb at 3.28 Å
S ×2 at 0.0000 0.1600 0.3381; neighbours 1 Sn at 2.51 Å, 4 Pb at 2.88–2.95 Å
S ×2 at 0.0000 0.0294 0.7076; neighbours 1 Sn at 2.51 Å, 2 Nd at 2.85 Å, 2 Pb at 3.07 Å
S ×2 at 0.0000 0.6403 0.8071; neighbours 1 Sn at 2.53 Å, 2 Nd at 2.89 Å, 2 Pb at 3.02 Å
S ×2 at 0.0000 0.3228 0.5989; neighbours 1 Sn at 2.43 Å, 4 Pb at 2.98–3.21 Å
Volume 457.1 Å³ per formula unit, formation energy −458 kcal/mol

---

Nd2Zn5Pb
Space group Cmcm (No. 63), 32 atoms in the conventional cell
Cell: a = 4.441 Å, b = 16.458 Å, c = 9.048 Å
Nd ×4 at 0.0000 0.2956 0.7500; neighbours 13 Zn at 3.08–3.30 Å, 2 Pb at 3.33 Å, 4 Nd at 4.05–4.44 Å
Nd ×4 at 0.5000 0.0000 0.0000; neighbours 10 Zn at 3.21–3.64 Å, 4 Pb at 3.29 Å, 6 Nd at 4.05–4.52 Å
Zn ×8 at 0.5000 0.1857 0.8913; neighbours 6 Zn at 2.53–2.86 Å, 4 Nd at 3.14–3.26 Å
Zn ×8 at 0.5000 0.3418 0.9839; neighbours 4 Zn at 2.53–2.70 Å, 1 Pb at 2.72 Å, 5 Nd at 3.16–3.42 Å
Zn ×4 at 0.0000 0.1083 0.7500; neighbours 6 Zn at 2.54–2.86 Å, 1 Pb at 2.67 Å, 5 Nd at 3.08–3.64 Å
Pb ×4 at 0.5000 0.4461 0.7500; neighbours 3 Zn at 2.67–2.72 Å, 6 Nd at 3.29–3.33 Å
Volume 165.3 Å³ per formula unit, formation energy −85 kcal/mol

* * *

# Relaxed crystal structures (±5 kJ/mol per atom)

### NdPd2
Space group I4/mmm (No. 139), 6 atoms in the conventional cell
Cell: a = 3.883 Å, c = 8.681 Å
Nd ×2 at 0.0000 0.0000 0.0000; neighbours 8 Pd at 2.91 Å, 4 Nd at 3.88 Å
Pd ×4 at 0.0000 0.5000 0.2500; neighbours 4 Pd at 2.75 Å, 4 Nd at 2.91 Å
Volume 65.5 Å³ per formula unit, formation energy -163 kJ/mol

### Nd7Pd3
Space group P6_3mc (No. 186), 20 atoms in the conventional cell
Cell: a = 10.072 Å, c = 6.311 Å
Nd ×2 at 0.6667 0.3333 0.0582; neighbours 3 Pd at 2.94 Å, 12 Nd at 3.59–3.92 Å
Nd ×6 at 0.8748 0.7497 0.2561; neighbours 4 Pd at 2.94–3.69 Å, 11 Nd at 3.66–3.84 Å
Nd ×6 at 0.4610 0.9219 0.0466; neighbours 4 Pd at 2.91–3.51 Å, 11 Nd at 3.44–3.92 Å
Pd ×6 at 0.1897 0.3795 0.3135; neighbours 9 Nd at 2.91–3.69 Å
Volume 277.2 Å³ per formula unit, formation energy -491 kJ/mol